# Relaxed crystal structures (computed, from a machine-learned potential, ±1.2 kcal/mol per atom)

CoYO3
Space group Pm-3m (No. 221), 5 atoms in the conventional cell
Cell: a = 3.683 Å
Y ×1 at 0.0000 0.0000 0.0000; neighbours 12 O at 2.60 Å
Co ×1 at 0.5000 0.5000 0.5000; neighbours 6 O at 1.84 Å
O ×3 at 0.5000 0.5000 0.0000; neighbours 2 Co at 1.84 Å, 4 Y at 2.60 Å
Volume 49.9 Å³ per formula unit, formation energy -278 kcal/mol

Zn2Sn9O13
Space group Cm (No. 8), 48 atoms in the conventional cell
Cell: a = 15.676 Å, b = 3.152 Å, c = 15.903 Å, β = 116.07 °
Zn ×2 at 0.0728 0.5000 0.7625; neighbours 6 O at 2.00–2.19 Å
Zn ×2 at 0.9141 0.5000 0.2229; neighbours 6 O at 2.06–2.24 Å
Sn ×2 at 0.9988 0.5000 0.4986; neighbours 6 O at 2.03–2.07 Å
Sn ×2 at 0.2932 0.0000 0.9324; neighbours 3 O at 2.16–2.61 Å
Sn ×2 at 0.6800 0.0000 0.0617; neighbours 5 O at 2.21–2.56 Å
Sn ×2 at 0.1992 0.0000 0.6798; neighbours 4 O at 2.05–2.89 Å
Sn ×2 at 0.7995 0.0000 0.3175; neighbours 4 O at 2.04–2.69 Å
Sn ×2 at 0.9783 0.0000 0.8720; neighbours 6 O at 2.04–2.12 Å
Sn ×2 at 0.0285 0.0000 0.1346; neighbours 6 O at 2.03–2.11 Å
Sn ×2 at 0.8484 0.0000 0.6035; neighbours 2 O at 2.08–2.14 Å
Sn ×2 at 0.1437 0.0000 0.3897; neighbours 2 O at 2.09–2.16 Å
O ×2 at 0.5442 0.5000 0.0149; neighbours 4 Sn at 2.03–2.48 Å
O ×2 at 0.9663 0.0000 0.7338; neighbours 2 Sn at 2.08–2.12 Å, 2 Zn at 2.19 Å
O ×2 at 0.0221 0.0000 0.2620; neighbours 2 Sn at 2.07–2.09 Å, 2 Zn at 2.19 Å
O ×2 at 0.0679 0.5000 0.8860; neighbours 1 Zn at 2.00 Å, 3 Sn at 2.06–2.56 Å
O ×2 at 0.9344 0.5000 0.1003; neighbours 3 Sn at 2.06–2.61 Å, 1 Zn at 2.11 Å
O ×2 at 0.3856 0.0000 0.8607; neighbours 3 Sn at 2.10–2.20 Å
O ×2 at 0.6273 0.0000 0.1694; neighbours 4 Sn at 2.11–2.69 Å
O ×2 at 0.1736 0.0000 0.7955; neighbours 2 Sn at 2.05–2.16 Å, 2 Zn at 2.13 Å
O ×2 at 0.8214 0.0000 0.2000; neighbours 2 Sn at 2.04–2.34 Å, 2 Zn at 2.06 Å
O ×2 at 0.0932 0.5000 0.6383; neighbours 3 Sn at 2.06–2.17 Å, 1 Zn at 2.13 Å
O ×2 at 0.9072 0.5000 0.3604; neighbours 3 Sn at 2.03–2.19 Å, 1 Zn at 2.24 Å
O ×2 at 0.9269 0.0000 0.5220; neighbours 3 Sn at 2.06–2.14 Å
O ×2 at 0.0753 0.0000 0.4814; neighbours 4 Sn at 2.07–2.89 Å
Volume 352.9 Å³ per formula unit, formation energy -851 kcal/mol

Ca3GeN
Space group Pm-3m (No. 221), 5 atoms in the conventional cell
Cell: a = 4.793 Å
Ca ×3 at 0.0000 0.5000 0.0000; neighbours 2 N at 2.40 Å, 4 Ge at 3.39 Å
Ge ×1 at 0.5000 0.5000 0.5000; neighbours 12 Ca at 3.39 Å
N ×1 at 0.0000 0.0000 0.0000; neighbours 6 Ca at 2.40 Å
Volume 110.1 Å³ per formula unit, formation energy -88 kcal/mol